Relaxed crystal structures (computed, ±1.2 kcal/mol per atom)

MgFe3Ti4O12
Space group P1 (No. 1), 20 atoms in the conventional cell
Cell: a = 6.442 Å, b = 6.442 Å, c = 6.648 Å, α = 107.91 °, β = 110.43 °, γ = 108.77 °
Mg ×1; neighbours 5 O at 1.95–2.08 Å
Ti ×1; neighbours 6 O at 1.81–2.20 Å, 1 Fe at 2.73 Å
Ti ×1; neighbours 6 O at 1.77–2.56 Å, 1 Fe at 2.66 Å
Ti ×1; neighbours 6 O at 1.80–2.42 Å, 1 Fe at 2.66 Å
Ti ×1; neighbours 6 O at 1.86–2.10 Å, 1 Fe at 2.70 Å
Fe ×1; neighbours 6 O at 2.02–2.36 Å
Fe ×1; neighbours 7 O at 2.01–2.56 Å, 4 Ti at 2.66–2.73 Å
Fe ×1; neighbours 6 O at 2.11–2.33 Å
O ×1; neighbours 2 Ti at 1.92–2.09 Å, 2 Fe at 2.01–2.11 Å
O ×1; neighbours 2 Ti at 1.96–2.03 Å, 2 Fe at 2.01–2.11 Å
O ×1; neighbours 1 Mg at 1.95 Å, 2 Ti at 1.95–1.99 Å, 1 Fe at 2.14 Å
O ×1; neighbours 2 Ti at 1.80–2.20 Å, 2 Fe at 2.22–2.36 Å
O ×1; neighbours 2 Ti at 1.99 Å, 2 Fe at 2.19–2.22 Å
O ×1; neighbours 2 Ti at 1.96 Å, 1 Mg at 2.08 Å, 1 Fe at 2.31 Å
O ×1; neighbours 2 Ti at 1.77–2.10 Å, 1 Fe at 2.18 Å
O ×1; neighbours 2 Ti at 1.89–2.06 Å, 2 Fe at 2.06–2.33 Å
O ×1; neighbours 2 Ti at 1.91–2.00 Å, 1 Mg at 1.96 Å, 1 Fe at 2.11 Å
O ×1; neighbours 2 Ti at 1.86–2.56 Å, 1 Mg at 2.05 Å, 2 Fe at 2.12–2.36 Å
O ×1; neighbours 2 Ti at 1.81–2.42 Å, 1 Mg at 2.02 Å, 1 Fe at 2.16 Å
O ×1; neighbours 2 Ti at 1.87–2.09 Å, 2 Fe at 2.02–2.56 Å
Volume 215.6 Å³ per formula unit, formation energy -1157 kcal/mol

FeV3S6
Space group R-3 (No. 148), 30 atoms in the conventional cell
Cell: a = 5.626 Å, c = 16.495 Å
V ×6; neighbours 6 S at 2.35–2.40 Å
V ×3; neighbours 6 S at 2.36 Å
Fe ×3; neighbours 6 S at 2.28 Å
S ×18; neighbours 1 Fe at 2.28 Å, 3 V at 2.35–2.40 Å
Volume 150.7 Å³ per formula unit, formation energy -218 kcal/mol
Same arrangement of atoms: CoHf3S6, NiV3S6, FeTi3S6, NiTi3S6

Ca8La2Cr5Ti5O30
Space group P-1 (No. 2), 100 atoms in the conventional cell
Cell: a = 5.369 Å, b = 5.421 Å, c = 37.828 Å, α = 89.91 °, β = 89.93 °, γ = 89.73 °
Ca ×2; neighbours 11 O at 2.37–3.14 Å
Ca ×2; neighbours 11 O at 2.34–3.14 Å
Ca ×2; neighbours 11 O at 2.34–3.14 Å
Ca ×2; neighbours 10 O at 2.33–3.03 Å
Ca ×2; neighbours 10 O at 2.34–3.07 Å
Ca ×2; neighbours 11 O at 2.33–3.13 Å
Ca ×2; neighbours 10 O at 2.37–3.02 Å
Ca ×2; neighbours 10 O at 2.34–3.06 Å
La ×2; neighbours 12 O at 2.39–3.15 Å
La ×2; neighbours 12 O at 2.40–3.19 Å
Ti ×2; neighbours 6 O at 1.88–1.97 Å
Ti ×2; neighbours 6 O at 1.91–1.97 Å
Ti ×2; neighbours 6 O at 1.88–2.06 Å
Ti ×2; neighbours 6 O at 1.88–2.01 Å
Ti ×1; neighbours 6 O at 1.93–1.95 Å
Ti ×1; neighbours 6 O at 1.93 Å
Cr ×2; neighbours 6 O at 1.94–2.00 Å
Cr ×2; neighbours 6 O at 1.95–2.03 Å
Cr ×2; neighbours 6 O at 1.83–1.95 Å
Cr ×1; neighbours 6 O at 1.94–1.97 Å
Cr ×2; neighbours 6 O at 1.83–1.97 Å
Cr ×1; neighbours 6 O at 1.86–1.95 Å
O ×2; neighbours 2 Ti at 1.97 Å, 2 Ca at 2.37–3.02 Å, 2 La at 2.57–2.91 Å
O ×2; neighbours 2 Ti at 1.94–2.01 Å, 2 La at 2.42–2.97 Å, 2 Ca at 2.48–2.99 Å
O ×2; neighbours 2 Ti at 1.88–1.93 Å, 4 Ca at 2.34–3.07 Å
O ×2; neighbours 2 Ti at 1.90–1.92 Å, 4 Ca at 2.33–3.09 Å
O ×2; neighbours 2 Ti at 1.88–1.93 Å, 4 Ca at 2.34–3.06 Å
O ×2; neighbours 1 Ti at 1.88 Å, 1 Cr at 1.97 Å, 3 Ca at 2.38–2.73 Å, 1 La at 3.19 Å
O ×2; neighbours 1 Cr at 1.94 Å, 1 Ti at 1.95 Å, 3 Ca at 2.34–2.68 Å
O ×2; neighbours 1 Cr at 1.86 Å, 1 Ti at 2.06 Å, 2 Ca at 2.39–2.68 Å, 1 La at 2.60 Å
O ×2; neighbours 1 Ti at 1.93 Å, 1 Cr at 1.96 Å, 2 Ca at 2.37–2.58 Å, 1 La at 2.67 Å
O ×2; neighbours 1 Cr at 1.92 Å, 1 Ti at 1.96 Å, 1 La at 2.42 Å, 2 Ca at 2.56–2.72 Å
O ×2; neighbours 1 Ti at 1.91 Å, 1 Cr at 1.95 Å, 3 Ca at 2.39–2.66 Å, 1 La at 3.14 Å
O ×2; neighbours 1 Cr at 1.93 Å, 1 Ti at 1.95 Å, 2 Ca at 2.40–2.61 Å, 1 La at 2.68 Å
O ×2; neighbours 1 Cr at 1.95 Å, 1 Ti at 1.96 Å, 2 Ca at 2.34–2.74 Å, 1 La at 2.55 Å
O ×2; neighbours 1 Cr at 1.94 Å, 1 Ti at 1.94 Å, 1 La at 2.39 Å, 3 Ca at 2.58–3.13 Å
O ×2; neighbours 1 Ti at 1.94 Å, 1 Cr at 1.94 Å, 3 Ca at 2.33–2.62 Å
O ×2; neighbours 1 Ti at 1.91 Å, 1 Cr at 1.96 Å, 3 Ca at 2.39–2.66 Å, 1 La at 3.14 Å
O ×2; neighbours 1 Ti at 1.94 Å, 1 Cr at 1.97 Å, 2 Ca at 2.41–2.57 Å, 1 La at 2.68 Å
O ×2; neighbours 1 Ti at 1.93 Å, 1 Cr at 1.96 Å, 3 Ca at 2.42–3.14 Å, 1 La at 2.63 Å
O ×2; neighbours 1 Ti at 1.95 Å, 1 Cr at 1.95 Å, 3 Ca at 2.36–2.60 Å
O ×2; neighbours 1 Ti at 1.94 Å, 1 Cr at 1.95 Å, 1 La at 2.43 Å, 3 Ca at 2.62–3.14 Å
O ×2; neighbours 1 Ti at 1.95 Å, 1 Cr at 1.95 Å, 1 La at 2.40 Å, 3 Ca at 2.57–3.14 Å
O ×2; neighbours 1 Cr at 1.95 Å, 1 Ti at 1.97 Å, 2 Ca at 2.39–2.72 Å, 1 La at 2.58 Å
O ×2; neighbours 1 Ti at 1.96 Å, 1 Cr at 1.97 Å, 2 Ca at 2.38–2.61 Å, 1 La at 2.60 Å
O ×2; neighbours 1 Ti at 1.93 Å, 1 Cr at 1.95 Å, 3 Ca at 2.42–2.69 Å, 1 La at 3.15 Å
O ×2; neighbours 1 Ti at 1.95 Å, 1 Cr at 1.95 Å, 3 Ca at 2.35–2.62 Å
O ×2; neighbours 2 Cr at 1.93–2.00 Å, 2 La at 2.40–2.99 Å, 2 Ca at 2.45–3.02 Å
O ×2; neighbours 2 Cr at 1.83–1.97 Å, 4 Ca at 2.38–3.04 Å
O ×2; neighbours 2 Cr at 1.93–2.03 Å, 2 Ca at 2.35–3.04 Å, 2 La at 2.57–2.92 Å
O ×2; neighbours 2 Cr at 1.86–1.95 Å, 4 Ca at 2.36–3.03 Å
O ×2; neighbours 2 Cr at 1.83–1.97 Å, 4 Ca at 2.37–3.03 Å
Volume 550.5 Å³ per formula unit, formation energy -3631 kcal/mol

PdCu4
Space group P4_2/m (No. 84), 20 atoms in the conventional cell
Cell: a = 5.823 Å, c = 7.230 Å
Cu ×2; neighbours 10 Cu at 2.56 Å, 2 Pd at 2.61 Å
Cu ×2; neighbours 4 Pd at 2.55 Å, 8 Cu at 2.62 Å
Cu ×4; neighbours 10 Cu at 2.54–2.62 Å, 2 Pd at 2.60–2.63 Å
Cu ×8; neighbours 9 Cu at 2.54–2.62 Å, 3 Pd at 2.57–2.62 Å
Pd ×4; neighbours 11 Cu at 2.55–2.63 Å, 1 Pd at 2.70 Å
Volume 61.3 Å³ per formula unit, formation energy -10 kcal/mol

LiCo3O6
Space group C2/m (No. 12), 20 atoms in the conventional cell
Cell: a = 4.823 Å, b = 8.343 Å, c = 5.043 Å, β = 109.05 °
Li ×2; neighbours 6 O at 2.11–2.15 Å
Co ×2; neighbours 6 O at 1.87–1.89 Å
Co ×4; neighbours 6 O at 1.87–1.89 Å
O ×4; neighbours 3 Co at 1.87–1.89 Å, 1 Li at 2.15 Å
O ×8; neighbours 3 Co at 1.87–1.89 Å, 1 Li at 2.11 Å
Volume 95.9 Å³ per formula unit, formation energy -295 kcal/mol

Ba2CaMgAl2F14
Space group C2/c (No. 15), 80 atoms in the conventional cell
Cell: a = 13.496 Å, b = 5.172 Å, c = 14.506 Å, β = 92.01 °
Ba ×8; neighbours 13 F at 2.64–3.50 Å
Ca ×4; neighbours 8 F at 2.21–2.51 Å
Mg ×4; neighbours 6 F at 1.93–2.03 Å
Al ×8; neighbours 6 F at 1.76–1.83 Å
F ×8; neighbours 1 Al at 1.79 Å, 3 Ba at 2.79–2.97 Å
F ×8; neighbours 1 Al at 1.79 Å, 1 Mg at 1.97 Å, 1 Ba at 2.77 Å
F ×8; neighbours 1 Al at 1.83 Å, 1 Mg at 2.03 Å, 2 Ba at 2.94–2.98 Å
F ×8; neighbours 1 Al at 1.76 Å, 1 Ca at 2.37 Å, 1 Ba at 2.64 Å
F ×8; neighbours 1 Al at 1.83 Å, 1 Ca at 2.51 Å, 2 Ba at 2.76–2.78 Å
F ×8; neighbours 1 Al at 1.78 Å, 1 Ca at 2.37 Å, 2 Ba at 2.95–3.16 Å
F ×8; neighbours 1 Mg at 1.93 Å, 1 Ca at 2.21 Å, 2 Ba at 2.71–3.50 Å
Volume 253.0 Å³ per formula unit, formation energy -1894 kcal/mol

CsAgB10H10
Space group Pbcm (No. 57), 88 atoms in the conventional cell
Cell: a = 9.689 Å, b = 10.704 Å, c = 9.001 Å
Cs ×4; neighbours 15 H at 3.07–3.59 Å, 14 B at 3.51–4.04 Å
Ag ×4; neighbours 6 H at 2.10–2.32 Å, 4 B at 2.57–2.61 Å
B ×4; neighbours 1 H at 1.21 Å, 4 B at 1.69–1.72 Å, 2 Ag at 2.61 Å, 1 Cs at 3.79 Å
B ×4; neighbours 1 H at 1.19 Å, 5 B at 1.69–1.83 Å, 1 Cs at 3.82 Å
B ×8; neighbours 1 H at 1.21 Å, 5 B at 1.70–1.83 Å, 1 Ag at 2.57 Å, 1 Cs at 3.86 Å
B ×4; neighbours 1 H at 1.19 Å, 5 B at 1.72–1.83 Å
B ×8; neighbours 1 H at 1.21 Å, 5 B at 1.69–1.84 Å, 2 Cs at 3.74–4.04 Å
B ×8; neighbours 1 H at 1.20 Å, 5 B at 1.70–1.84 Å, 2 Cs at 3.51–3.79 Å
B ×4; neighbours 1 H at 1.19 Å, 4 B at 1.69 Å, 2 Cs at 3.51–3.82 Å
H ×4; neighbours 1 B at 1.21 Å, 2 Ag at 2.32 Å, 1 Cs at 3.16 Å
H ×4; neighbours 1 B at 1.19 Å, 1 Cs at 3.07 Å
H ×8; neighbours 1 B at 1.21 Å, 1 Ag at 2.10 Å, 1 Cs at 3.19 Å
H ×4; neighbours 1 B at 1.19 Å, 1 Cs at 3.13 Å
H ×8; neighbours 1 B at 1.21 Å, 1 Ag at 2.19 Å, 2 Cs at 3.22–3.59 Å
H ×8; neighbours 1 B at 1.20 Å, 2 Cs at 3.11–3.33 Å
H ×4; neighbours 1 B at 1.19 Å, 2 Cs at 3.22–3.31 Å
Volume 233.3 Å³ per formula unit, formation energy -87 kcal/mol

LiMg14CeO16
Space group Pmmm (No. 47), 32 atoms in the conventional cell
Cell: a = 4.302 Å, b = 8.553 Å, c = 8.554 Å
Li ×1; neighbours 6 O at 2.00–2.25 Å
Ce ×1; neighbours 6 O at 2.15–2.30 Å
Mg ×1; neighbours 6 O at 2.03–2.15 Å
Mg ×1; neighbours 6 O at 1.98–2.15 Å
Mg ×2; neighbours 6 O at 1.93–2.34 Å
Mg ×2; neighbours 6 O at 2.10–2.18 Å
Mg ×2; neighbours 6 O at 2.11–2.17 Å
Mg ×2; neighbours 6 O at 1.99–2.28 Å
Mg ×4; neighbours 6 O at 2.02–2.27 Å
O ×2; neighbours 5 Mg at 2.02–2.16 Å, 1 Li at 2.25 Å
O ×2; neighbours 5 Mg at 1.98–2.27 Å, 1 Ce at 2.30 Å
O ×4; neighbours 6 Mg at 2.13–2.16 Å
O ×1; neighbours 4 Mg at 1.93–2.11 Å, 2 Li at 2.15 Å
O ×1; neighbours 2 Ce at 2.15 Å, 4 Mg at 2.28–2.34 Å
O ×1; neighbours 6 Mg at 2.10–2.17 Å
O ×1; neighbours 6 Mg at 1.99–2.18 Å
O ×2; neighbours 1 Li at 2.00 Å, 4 Mg at 2.15–2.18 Å, 1 Ce at 2.28 Å
O ×2; neighbours 6 Mg at 2.10–2.15 Å
Volume 314.8 Å³ per formula unit, formation energy -2228 kcal/mol